Crystal structures of Sm2Fe2O5 (calculated, ±6 kJ/mol)

1) Cc, 120.2 Å³ per formula unit, energy above the lowest 0.0 kJ/mol; a = 15.642 Å, b = 5.581 Å, c = 5.758 Å, β = 107.0 °
   Sm: 6 O at 2.27–2.49 Å
   Fe: 4 to 6 O at 1.92–2.19 Å
   O: 2 Fe at 1.92–2.19 Å, 2 to 3 Sm at 2.27–2.49 Å
2) P1, 115.9 Å³ per formula unit, energy above the lowest 78.8 kJ/mol; a = 3.848 Å, b = 4.033 Å, c = 7.534 Å, α = 86.4 °, β = 83.5 °, γ = 88.5 °
   Sm: 7 to 8 O at 2.24–2.96 Å
   Fe: 5 O at 1.92–2.16 Å
   O: 2 Fe at 1.92–2.16 Å, 2 to 4 Sm at 2.24–2.96 Å

---

Crystal structures of Sm2Ge2O7 (±1.7 kcal/mol)

A) Fd-3m, 125.1 Å³ per formula unit, relative energy 4.5 kcal/mol; a = 10.001 Å
   Sm: 8 O at 2.17–2.49 Å
   Ge: 6 O at 1.92 Å
   O: 0 to 2 Ge at 1.92 Å, 2 to 4 Sm at 2.17–2.49 Å
B) P-1, 145.5 Å³ per formula unit, relative energy 0.0 kcal/mol; a = 6.843 Å, b = 6.857 Å, c = 12.465 Å, α = 95.6 °, β = 90.3 °, γ = 91.4 °
   Sm: 8 O at 2.25–3.13 Å
   Ge: 4 O at 1.71–1.85 Å
   O: 1 to 2 Ge at 1.71–1.85 Å, 1 to 3 Sm at 2.25–3.13 Å
C) C2/m, 160.6 Å³ per formula unit, relative energy 5.6 kcal/mol; a = 7.170 Å, b = 9.281 Å, c = 4.927 Å, β = 101.5 °
   Sm: 6 O at 2.30–2.36 Å
   Ge: 4 O at 1.74–1.75 Å
   O: 1 to 2 Ge at 1.74–1.75 Å, 0 to 2 Sm at 2.30–2.36 Å
D) P4_12_12, 149.8 Å³ per formula unit, relative energy 0.6 kcal/mol; a = 6.907 Å, c = 12.565 Å
   Sm: 7 O at 2.26–2.61 Å
   Ge: 4 O at 1.73–1.77 Å
   O: 1 to 2 Ge at 1.73–1.77 Å, 0 to 3 Sm at 2.26–2.61 Å

---

Crystal structures of Sm2Mo2O7 (±7 meV/atom)

A) Pmn2_1, 134.7 Å³ per formula unit, energy above the lowest 394 meV/atom; a = 7.100 Å, b = 7.423 Å, c = 10.222 Å
   Sm: 6 O at 2.24–2.41 Å
   Mo: 7 to 8 O at 1.90–2.24 Å
   O: 2 to 3 Mo at 1.90–2.24 Å, 0 to 2 Sm at 2.24–2.41 Å

B) Fd-3m, 138.2 Å³ per formula unit, energy above the lowest 0 meV/atom; a = 10.340 Å
   Sm: 8 O at 2.24–2.51 Å
   Mo: 6 O at 2.03 Å
   O: 0 to 2 Mo at 2.03 Å, 2 to 4 Sm at 2.24–2.51 Å

C) Fd-3m, 133.1 Å³ per formula unit, energy above the lowest 402 meV/atom; a = 10.211 Å
   Sm: 6 O at 2.30 Å
   Mo: 8 O at 2.13–2.21 Å
   O: 2 to 4 Mo at 2.13–2.21 Å, 0 to 2 Sm at 2.30 Å